# Crystal structures (calculated, from a machine-learned potential, ±0.7 kcal/mol per atom)

### NaTa4Si3P3O24
Space group P1 (No. 1), 105 atoms in the conventional cell
Cell: a = 8.713 Å, b = 8.720 Å, c = 22.246 Å, α = 89.69 °, β = 89.83 °, γ = 60.04 °
Na: neighbours 6 O at 2.39–2.68 Å
Ta: neighbours 6 O at 1.86–2.08 Å
Si: neighbours 4 O at 1.59–1.63 Å
P: neighbours 4 O at 1.50–1.55 Å
O: neighbours 0 to 1 P at 1.50–1.55 Å, 1 Ta at 1.86–2.08 Å, 0 to 1 Si at 1.59–1.63 Å, 0 to 1 Na at 2.39–2.68 Å
Volume 488.1 Å³ per formula unit, formation energy -2366 kcal/mol

---

### Na3Ta4Si5PO24
Space group P1 (No. 1), 111 atoms in the conventional cell
Cell: a = 8.782 Å, b = 8.806 Å, c = 22.098 Å, α = 89.51 °, β = 89.92 °, γ = 60.11 °
Na: neighbours 6 to 8 O at 2.32–2.85 Å
Ta: neighbours 6 O at 1.88–2.10 Å
Si: neighbours 4 O at 1.60–1.63 Å
P: neighbours 4 O at 1.52–1.54 Å
O: neighbours 0 to 1 Si at 1.60–1.63 Å, 1 Ta at 1.88–2.10 Å, 0 to 2 Na at 2.32–2.85 Å, 0 to 1 P at 1.52–1.54 Å
Volume 493.9 Å³ per formula unit, formation energy -2557 kcal/mol

---

### NaTiTaSiP2O12
Space group Cc (No. 9), 216 atoms in the conventional cell
Cell: a = 14.943 Å, b = 8.632 Å, c = 21.911 Å, β = 90.27 °
Na ×4 at 0.4996 0.5059 0.5034
Na ×4 at 0.3363 0.9975 0.1699
Na ×4 at 0.6606 0.0047 0.8368
Ta ×4 at 0.4999 0.4944 0.3571
Ta ×4 at 0.3340 0.0002 0.0237
Ta ×4 at 0.6689 0.9995 0.6905
Ti ×4 at 0.5014 0.5023 0.6444
Ti ×4 at 0.3301 0.9895 0.3109
Ti ×4 at 0.6722 0.9981 0.9777
Si ×4 at 0.1457 0.1434 0.7495
Si ×4 at 0.3307 0.7085 0.4166
Si ×4 at 0.8148 0.1389 0.0827
P ×4 at 0.4985 0.2159 0.7488
P ×4 at 0.3583 0.6528 0.7487
P ×4 at 0.4774 0.1371 0.4157
P ×4 at 0.1903 0.1467 0.4150
P ×4 at 0.6640 0.7104 0.0821
P ×4 at 0.5252 0.1436 0.0827
O ×4 at 0.4886 0.3136 0.6916
O ×4 at 0.0936 0.0769 0.6908
O ×4 at 0.4107 0.6057 0.6927
O ×4 at 0.5077 0.6807 0.3059
O ×4 at 0.9012 0.9170 0.3069
O ×4 at 0.5870 0.3910 0.3099
O ×4 at 0.3226 0.8195 0.3572
O ×4 at 0.4285 0.0803 0.3598
O ×4 at 0.2434 0.1102 0.3582
O ×4 at 0.3425 0.1831 0.9763
O ×4 at 0.2365 0.9194 0.9724
O ×4 at 0.4218 0.8921 0.9740
O ×4 at 0.6561 0.8098 0.0253
O ×4 at 0.7621 0.0723 0.0234
O ×4 at 0.5782 0.1025 0.0267
O ×4 at 0.6741 0.1903 0.6397
O ×4 at 0.5679 0.9250 0.6410
O ×4 at 0.7535 0.9000 0.6421
O ×4 at 0.5829 0.3941 0.5864
O ×4 at 0.5151 0.6825 0.5877
O ×4 at 0.9107 0.9395 0.5874
O ×4 at 0.4189 0.6012 0.4122
O ×4 at 0.4871 0.3158 0.4134
O ×4 at 0.0974 0.0682 0.4130
O ×4 at 0.4185 0.8904 0.2545
O ×4 at 0.3519 0.1739 0.2529
O ×4 at 0.2429 0.9346 0.2535
O ×4 at 0.2491 0.1090 0.0795
O ×4 at 0.3211 0.8256 0.0791
O ×4 at 0.4309 0.0695 0.0801
O ×4 at 0.7418 0.8949 0.9200
O ×4 at 0.6771 0.1803 0.9206
O ×4 at 0.5682 0.9370 0.9208
O ×4 at 0.5846 0.1189 0.7464
O ×4 at 0.6548 0.8311 0.7463
O ×4 at 0.7633 0.0819 0.7462
Volume 235.5 Å³ per formula unit, formation energy -1201 kcal/mol

---

### Na3Ti2Ta2Si3P3O24
Space group P1 (No. 1), 111 atoms in the conventional cell
Cell: a = 8.679 Å, b = 8.690 Å, c = 21.898 Å, α = 89.74 °, β = 89.97 °, γ = 60.07 °
Na: neighbours 6 to 8 O at 2.31–2.99 Å
Ta: neighbours 6 O at 1.88–2.07 Å
Ti: neighbours 6 O at 1.78–2.18 Å
Si: neighbours 4 O at 1.59–1.65 Å
P: neighbours 4 O at 1.51–1.55 Å
O: neighbours 0 to 1 P at 1.51–1.55 Å, 0 to 1 Ta at 1.88–2.07 Å, 0 to 1 Si at 1.59–1.65 Å, 0 to 2 Na at 2.31–2.99 Å, 0 to 1 Ti at 1.78–2.18 Å
Volume 477.0 Å³ per formula unit, formation energy -2494 kcal/mol

---

### Na5Y2Ta2Si3P3O24
Space group P1 (No. 1), 117 atoms in the conventional cell
Cell: a = 8.909 Å, b = 8.929 Å, c = 23.408 Å, α = 89.45 °, β = 89.47 °, γ = 60.83 °
Na: neighbours 5 to 7 O at 2.22–3.05 Å
Y: neighbours 6 O at 2.09–2.33 Å
Ta: neighbours 6 O at 1.88–2.14 Å
Si: neighbours 4 O at 1.57–1.69 Å
P: neighbours 4 O at 1.49–1.60 Å
O: neighbours 0 to 1 P at 1.49–1.60 Å, 0 to 1 Y at 2.09–2.33 Å, 0 to 1 Si at 1.57–1.69 Å, 0 to 3 Na at 2.22–3.05 Å, 0 to 1 Ta at 1.88–2.14 Å
Volume 542.0 Å³ per formula unit, formation energy -2653 kcal/mol

---

### Na4YTa3Si4P2O24
Space group P1 (No. 1), 114 atoms in the conventional cell
Cell: a = 8.866 Å, b = 8.876 Å, c = 22.398 Å, α = 90.04 °, β = 90.08 °, γ = 119.87 °
Na: neighbours 5 to 8 O at 2.24–3.03 Å
Y: neighbours 6 O at 2.10–2.36 Å
Ta: neighbours 6 O at 1.88–2.14 Å
Si: neighbours 4 O at 1.57–1.68 Å
P: neighbours 4 O at 1.50–1.57 Å
O: neighbours 0 to 1 P at 1.50–1.57 Å, 0 to 1 Y at 2.10–2.36 Å, 0 to 3 Na at 2.24–3.03 Å, 0 to 1 Si at 1.57–1.68 Å, 0 to 1 Ta at 1.88–2.14 Å
Volume 509.5 Å³ per formula unit, formation energy -2607 kcal/mol

---

### NaYTa3SiP5O24
Space group P1 (No. 1), 105 atoms in the conventional cell
Cell: a = 8.724 Å, b = 8.725 Å, c = 22.568 Å, α = 90.06 °, β = 90.10 °, γ = 119.96 °
Na: neighbours 6 O at 2.29–2.99 Å
Y: neighbours 6 O at 2.18–2.27 Å
Ta: neighbours 6 O at 1.88–2.06 Å
Si: neighbours 4 O at 1.57–1.64 Å
P: neighbours 4 O at 1.49–1.56 Å
O: neighbours 0 to 1 P at 1.49–1.56 Å, 0 to 1 Ta at 1.88–2.06 Å, 0 to 1 Si at 1.57–1.64 Å, 0 to 1 Y at 2.18–2.27 Å, 0 to 1 Na at 2.29–2.99 Å
Volume 496.1 Å³ per formula unit, formation energy -2351 kcal/mol

---

### Na3YTaSi2PO12
Space group Cc (No. 9), 240 atoms in the conventional cell
Cell: a = 15.612 Å, b = 27.220 Å, c = 8.914 Å, β = 123.91 °
Na ×4 at 0.7556 0.2501 0.5216
Na ×4 at 0.2376 0.4087 0.4592
Na ×4 at 0.2414 0.0747 0.4735
Na ×4 at 0.0003 0.4665 0.2309
Na ×4 at 0.9974 0.1301 0.2347
Na ×4 at 0.4980 0.2959 0.2562
Na ×4 at 0.8272 0.3552 0.3985
Na ×4 at 0.8259 0.0227 0.3986
Na ×4 at 0.6940 0.1922 0.1368
Y ×4 at 0.4029 0.2515 0.8695
Y ×4 at 0.8903 0.4176 0.8492
Y ×4 at 0.8888 0.0829 0.8408
Ta ×4 at 0.6031 0.2534 0.6525
Ta ×4 at 0.1061 0.4164 0.6385
Ta ×4 at 0.1047 0.0832 0.6472
Si ×4 at 0.8452 0.2032 0.9502
Si ×4 at 0.3548 0.3734 0.9409
Si ×4 at 0.3509 0.0418 0.9396
Si ×4 at 0.1460 0.1988 0.5631
Si ×4 at 0.6411 0.3675 0.5504
Si ×4 at 0.6419 0.0286 0.5338
P ×4 at 0.5162 0.1798 0.2814
P ×4 at 0.0030 0.3472 0.2595
P ×4 at 0.0025 0.0153 0.2659
O ×4 at 0.6433 0.3063 0.5531
O ×4 at 0.1500 0.4671 0.5344
O ×4 at 0.1519 0.1389 0.5646
O ×4 at 0.3477 0.3150 0.9635
O ×4 at 0.8501 0.4838 0.9579
O ×4 at 0.8317 0.1460 0.9050
O ×4 at 0.9372 0.3206 0.3087
O ×4 at 0.4473 0.4907 0.3390
O ×4 at 0.4761 0.1467 0.3607
O ×4 at 0.0573 0.3093 0.2083
O ×4 at 0.5554 0.4761 0.2116
O ×4 at 0.5766 0.1487 0.2185
O ×4 at 0.7468 0.2326 0.7794
O ×4 at 0.2526 0.3914 0.7437
O ×4 at 0.2482 0.0608 0.7448
O ×4 at 0.2465 0.2208 0.7405
O ×4 at 0.7358 0.3886 0.7327
O ×4 at 0.7358 0.0467 0.7251
O ×4 at 0.8456 0.2085 0.1291
O ×4 at 0.3529 0.4082 0.0802
O ×4 at 0.3479 0.0744 0.0822
O ×4 at 0.1255 0.2151 0.3632
O ×4 at 0.6344 0.3824 0.3567
O ×4 at 0.6396 0.0471 0.3473
O ×4 at 0.9567 0.2253 0.9913
O ×4 at 0.4653 0.3903 0.9656
O ×4 at 0.4639 0.0633 0.9711
O ×4 at 0.0509 0.2187 0.5640
O ×4 at 0.5341 0.3818 0.5174
O ×4 at 0.5319 0.0396 0.4917
O ×4 at 0.5907 0.2178 0.4254
O ×4 at 0.0935 0.3725 0.4333
O ×4 at 0.0869 0.0489 0.4144
O ×4 at 0.4287 0.2081 0.1179
O ×4 at 0.9414 0.3865 0.1223
O ×4 at 0.9247 0.0460 0.1029
Volume 262.0 Å³ per formula unit, formation energy -1361 kcal/mol

---

### Na3YTaSi2PO12
Space group Cc (No. 9), 80 atoms in the conventional cell
Cell: a = 15.660 Å, b = 9.080 Å, c = 9.135 Å, β = 125.46 °
Na ×4; neighbours 6 O at 2.44–2.69 Å
Na ×4; neighbours 7 O at 2.36–3.04 Å
Na ×4; neighbours 8 O at 2.35–2.99 Å
Y ×4; neighbours 6 O at 2.05–2.26 Å
Ta ×4; neighbours 6 O at 1.94–2.16 Å
Si ×4; neighbours 4 O at 1.58–1.71 Å
Si ×4; neighbours 4 O at 1.57–1.69 Å
P ×4; neighbours 4 O at 1.50–1.59 Å
O ×4; neighbours 1 P at 1.50 Å, 1 Y at 2.23 Å, 1 Na at 2.47 Å
O ×4; neighbours 1 Si at 1.59 Å, 1 Y at 2.16 Å, 2 Na at 2.44–2.82 Å
O ×4; neighbours 1 Si at 1.57 Å, 1 Y at 2.05 Å, 1 Na at 2.59 Å
O ×4; neighbours 1 Si at 1.69 Å, 1 Ta at 1.94 Å, 1 Na at 2.42 Å
O ×4; neighbours 1 Si at 1.71 Å, 1 Ta at 1.97 Å, 2 Na at 2.66–3.04 Å
O ×4; neighbours 1 P at 1.59 Å, 1 Ta at 1.99 Å, 1 Na at 2.99 Å
O ×4; neighbours 1 Si at 1.61 Å, 1 Y at 2.24 Å, 3 Na at 2.35–2.52 Å
O ×4; neighbours 1 Si at 1.58 Å, 1 Y at 2.15 Å, 2 Na at 2.55–2.69 Å
O ×4; neighbours 1 P at 1.51 Å, 1 Y at 2.26 Å, 2 Na at 2.43–2.66 Å
O ×4; neighbours 1 P at 1.55 Å, 1 Ta at 2.16 Å, 2 Na at 2.42 Å
O ×4; neighbours 1 Si at 1.65 Å, 1 Ta at 2.01 Å, 2 Na at 2.36–2.66 Å
O ×4; neighbours 1 Si at 1.64 Å, 1 Ta at 1.97 Å, 2 Na at 2.46–2.85 Å
Volume 264.5 Å³ per formula unit, formation energy -1357 kcal/mol

### Na7Y3TaSi3P3O24
Space group P1 (No. 1), 123 atoms in the conventional cell
Cell: a = 9.118 Å, b = 9.119 Å, c = 22.121 Å, α = 90.34 °, β = 90.07 °, γ = 119.77 °
Na: neighbours 5 to 8 O at 2.21–3.05 Å
Y: neighbours 6 to 7 O at 2.13–3.15 Å
Ta: neighbours 6 O at 1.85–2.14 Å
Si: neighbours 4 O at 1.59–1.73 Å
P: neighbours 4 O at 1.50–1.58 Å
O: neighbours 0 to 1 P at 1.50–1.58 Å, 0 to 2 Y at 2.13–3.15 Å, 0 to 4 Na at 2.21–3.05 Å, 0 to 1 Si at 1.59–1.73 Å, 0 to 1 Ta at 1.85–2.14 Å
Volume 532.2 Å³ per formula unit, formation energy -2834 kcal/mol